## Crystal structures (computed, ±1.2 kcal/mol per atom)

LiPrGe2
Space group Pnma (No. 62), 16 atoms in the conventional cell
Cell: a = 7.799 Å, b = 3.936 Å, c = 10.583 Å
Li ×4 at 0.5100 0.2500 0.1081; neighbours 5 Ge at 2.55–2.72 Å, 2 Li at 3.02 Å, 5 Pr at 3.50–3.77 Å
Pr ×4 at 0.1381 0.7500 0.1354; neighbours 9 Ge at 3.07–3.39 Å, 5 Li at 3.50–3.77 Å, 6 Pr at 3.94–4.59 Å
Ge ×4 at 0.7256 0.7500 0.0661; neighbours 2 Ge at 2.51 Å, 3 Li at 2.60–2.63 Å, 4 Pr at 3.09–3.30 Å
Ge ×4 at 0.8434 0.2500 0.1846; neighbours 2 Ge at 2.51 Å, 2 Li at 2.55–2.72 Å, 5 Pr at 3.07–3.39 Å
Volume 81.2 Å³ per formula unit, formation energy -69 kcal/mol

LiPrGe
Space group P-62m (No. 189), 9 atoms in the conventional cell
Cell: a = 7.276 Å, c = 4.345 Å
Li ×3 at 0.7670 0.7670 0.5000; neighbours 4 Ge at 2.76–2.86 Å, 2 Li at 2.94 Å, 6 Pr at 3.34–3.42 Å
Pr ×3 at 0.0000 0.5808 0.0000; neighbours 5 Ge at 3.05–3.08 Å, 6 Li at 3.34–3.42 Å, 6 Pr at 3.78–4.35 Å
Ge ×2 at 0.3333 0.6667 0.5000; neighbours 3 Li at 2.86 Å, 6 Pr at 3.08 Å
Ge ×1 at 0.0000 0.0000 0.0000; neighbours 6 Li at 2.76 Å, 3 Pr at 3.05 Å
Volume 66.4 Å³ per formula unit, formation energy -52 kcal/mol

LiPr2Ge6
Space group P-1 (No. 2), 9 atoms in the conventional cell
Cell: a = 4.059 Å, b = 4.348 Å, c = 10.684 Å, α = 89.14 °, β = 79.09 °, γ = 89.76 °
Li ×1 at 0.0000 0.0000 0.0000; neighbours 8 Ge at 2.45–2.56 Å, 2 Pr at 3.52 Å
Pr ×2 at 0.1679 0.9938 0.6647; neighbours 10 Ge at 3.05–3.33 Å, 1 Li at 3.52 Å, 6 Pr at 4.01–4.35 Å
Ge ×2 at 0.7123 0.4965 0.5757; neighbours 2 Ge at 2.58 Å, 6 Pr at 3.11–3.33 Å
Ge ×2 at 0.5612 0.1050 0.8762; neighbours 2 Li at 2.45 Å, 3 Ge at 2.63–2.74 Å, 2 Pr at 3.05 Å
Ge ×2 at 0.0558 0.4944 0.8774; neighbours 2 Li at 2.49–2.56 Å, 3 Ge at 2.57–2.65 Å, 2 Pr at 3.09–3.14 Å
Volume 185.1 Å³ per formula unit, formation energy -103 kcal/mol

Li2PrGe
Space group P6_3/mmc (No. 194), 8 atoms in the conventional cell
Cell: a = 4.337 Å, c = 9.389 Å
Li ×4 at 0.6667 0.3333 0.4327; neighbours 3 Ge at 2.58 Å, 3 Li at 2.80 Å, 4 Pr at 2.98–3.04 Å
Pr ×2 at 0.6667 0.3333 0.7500; neighbours 8 Li at 2.98–3.04 Å, 6 Ge at 3.43 Å, 6 Pr at 4.34 Å
Ge ×2 at 0.0000 0.0000 0.5000; neighbours 6 Li at 2.58 Å, 6 Pr at 3.43 Å
Volume 76.5 Å³ per formula unit, formation energy -36 kcal/mol

Li2PtGe
Space group Fm-3m (No. 225), 16 atoms in the conventional cell
Cell: a = 5.899 Å
Li ×8 at 0.2500 0.2500 0.7500; neighbours 4 Ge at 2.55 Å, 4 Pt at 2.55 Å, 6 Li at 2.95 Å
Ge ×4 at 0.5000 0.0000 0.5000; neighbours 8 Li at 2.55 Å, 6 Pt at 2.95 Å
Pt ×4 at 0.5000 0.0000 0.0000; neighbours 8 Li at 2.55 Å, 6 Ge at 2.95 Å
Volume 51.3 Å³ per formula unit, formation energy -33 kcal/mol

RbLi7Ge8
Space group P6_3mc (No. 186), 64 atoms in the conventional cell
Cell: a = 9.671 Å, c = 16.274 Å
Li ×6 at 0.5588 0.4412 0.9411; neighbours 3 Ge at 2.55–2.64 Å, 3 Li at 2.61–3.13 Å, 2 Rb at 3.82–4.07 Å
Li ×6 at 0.5238 0.4762 0.3049; neighbours 3 Ge at 2.58–2.66 Å, 3 Li at 2.61–3.05 Å, 2 Rb at 3.50 Å
Li ×6 at 0.1607 0.8393 0.0858; neighbours 6 Ge at 2.74–2.81 Å, 2 Li at 2.92–3.02 Å, 1 Rb at 3.59 Å
Li ×6 at 0.8338 0.1662 0.4005; neighbours 9 Ge at 2.83–3.02 Å, 4 Li at 2.96–3.05 Å
Li ×2 at 0.0000 0.0000 0.6547; neighbours 9 Ge at 2.86–2.97 Å, 4 Li at 2.92–2.99 Å
Li ×2 at 0.0000 0.0000 0.8386; neighbours 12 Ge at 2.94–3.05 Å, 4 Li at 2.96–2.99 Å
Ge ×2 at 0.6667 0.3333 0.3768; neighbours 3 Ge at 2.59 Å, 6 Li at 2.66–2.83 Å, 1 Rb at 3.73 Å
Ge ×6 at 0.5790 0.4210 0.5078; neighbours 3 Ge at 2.54–2.59 Å, 5 Li at 2.55–2.99 Å, 1 Rb at 3.71 Å
Ge ×6 at 0.3464 0.1732 0.8693; neighbours 3 Ge at 2.51–2.63 Å, 5 Li at 2.64–2.94 Å, 1 Rb at 3.65 Å
Ge ×12 at 0.2618 0.2647 0.7354; neighbours 3 Ge at 2.50–2.63 Å, 5 Li at 2.58–3.05 Å, 2 Rb at 3.64–3.86 Å
Ge ×6 at 0.1813 0.0907 0.9982; neighbours 3 Ge at 2.51–2.63 Å, 6 Li at 2.74–3.01 Å
Rb ×2 at 0.6667 0.3333 0.1479; neighbours 6 Li at 3.50–3.82 Å, 7 Ge at 3.73–3.86 Å
Rb ×2 at 0.6667 0.3333 0.7170; neighbours 9 Li at 3.50–4.07 Å, 12 Ge at 3.64–3.71 Å
Volume 329.5 Å³ per formula unit, formation energy -85 kcal/mol

LiRh2Ge
Space group Fm-3m (No. 225), 16 atoms in the conventional cell
Cell: a = 5.832 Å
Li ×4 at 0.5000 0.0000 0.5000; neighbours 8 Rh at 2.53 Å, 6 Ge at 2.92 Å
Ge ×4 at 0.0000 0.5000 0.0000; neighbours 8 Rh at 2.53 Å, 6 Li at 2.92 Å
Rh ×8 at 0.2500 0.2500 0.7500; neighbours 4 Li at 2.53 Å, 4 Ge at 2.53 Å, 6 Rh at 2.92 Å
Volume 49.6 Å³ per formula unit, formation energy -61 kcal/mol

Li4GeS4
Space group Pnma (No. 62), 36 atoms in the conventional cell
Cell: a = 13.282 Å, b = 7.738 Å, c = 6.304 Å
Li ×8 at 0.3464 0.0012 0.8474; neighbours 4 S at 2.29–2.43 Å
Li ×4 at 0.0672 0.7500 0.6533; neighbours 4 S at 2.33–2.56 Å
Li ×4 at 0.2897 0.2500 0.5142; neighbours 5 S at 2.48–2.81 Å
Ge ×4 at 0.0914 0.2500 0.8547; neighbours 4 S at 2.19–2.23 Å
S ×8 at 0.1730 0.4794 0.7279; neighbours 1 Ge at 2.23 Å, 5 Li at 2.42–2.81 Å
S ×4 at 0.4058 0.7500 0.7014; neighbours 1 Ge at 2.19 Å, 3 Li at 2.29–2.33 Å
S ×4 at 0.4346 0.2500 0.7619; neighbours 1 Ge at 2.21 Å, 4 Li at 2.32–2.48 Å
Volume 162.0 Å³ per formula unit, formation energy -255 kcal/mol